# Relaxed crystal structures (calculated, ±1.2 kcal/mol per atom)

Lu2Ir3Si5
Space group Ibam (No. 72), 40 atoms in the conventional cell
Cell: a = 9.923 Å, b = 11.216 Å, c = 5.730 Å
Lu ×8 at 0.7718 0.8691 0.0000; neighbours 10 Si at 2.88–3.24 Å, 7 Ir at 3.00–3.42 Å, 4 Lu at 3.94–4.10 Å
Si ×8 at 0.5000 0.7738 0.7500; neighbours 3 Ir at 2.37–2.54 Å, 2 Si at 2.51 Å, 4 Lu at 3.12–3.24 Å
Si ×8 at 0.3433 0.1051 0.5000; neighbours 3 Ir at 2.29–2.42 Å, 2 Si at 2.51 Å, 4 Lu at 2.88–3.10 Å
Si ×4 at 0.5000 0.5000 0.7500; neighbours 4 Ir at 2.42 Å, 4 Lu at 3.06 Å
Ir ×8 at 0.3839 0.3600 0.0000; neighbours 5 Si at 2.29–2.42 Å, 5 Lu at 3.00–3.42 Å
Ir ×4 at 0.5000 0.0000 0.2500; neighbours 6 Si at 2.42–2.54 Å, 2 Ir at 2.86 Å, 4 Lu at 3.39 Å
Volume 159.4 Å³ per formula unit, formation energy -212 kcal/mol

Lu3Ir4Si13
Space group R3c (No. 161), 120 atoms in the conventional cell
Cell: a = 12.171 Å, c = 14.872 Å
Lu ×18 at 0.7483 0.9967 0.7460; neighbours 12 Si at 2.87–3.30 Å, 4 Ir at 3.00–3.06 Å, 2 Lu at 4.30 Å
Si ×6 at 0.0000 0.0000 0.5031; neighbours 6 Si at 2.38–2.59 Å
Si ×18 at 0.0070 0.8688 0.3679; neighbours 2 Ir at 2.39 Å, 2 Si at 2.51–2.59 Å, 3 Lu at 3.13–3.28 Å
Si ×18 at 0.9563 0.7921 0.5425; neighbours 2 Si at 2.38–2.47 Å, 2 Ir at 2.42 Å, 3 Lu at 3.16–3.30 Å
Si ×18 at 0.7157 0.7794 0.4345; neighbours 2 Ir at 2.43 Å, 1 Si at 2.51 Å, 3 Lu at 2.87–3.04 Å
Si ×18 at 0.9916 0.1644 0.6614; neighbours 2 Ir at 2.43 Å, 1 Si at 2.47 Å, 3 Lu at 2.88–3.03 Å
Ir ×18 at 0.8332 0.6683 0.4137; neighbours 6 Si at 2.39–2.43 Å, 3 Lu at 3.00–3.06 Å
Ir ×6 at 0.0000 0.0000 0.7498; neighbours 6 Si at 2.40–2.44 Å, 3 Lu at 3.04 Å
Volume 318.0 Å³ per formula unit, formation energy -289 kcal/mol

LuIrSn
Space group P-62m (No. 189), 9 atoms in the conventional cell
Cell: a = 7.443 Å, c = 3.708 Å
Lu ×3 at 0.0000 0.4010 0.5000; neighbours 5 Ir at 2.93–2.98 Å, 6 Sn at 3.09–3.22 Å, 6 Lu at 3.71–3.93 Å
Sn ×3 at 0.0000 0.7339 0.0000; neighbours 4 Ir at 2.71–2.77 Å, 6 Lu at 3.09–3.22 Å, 2 Sn at 3.43 Å
Ir ×2 at 0.3333 0.6667 0.0000; neighbours 3 Sn at 2.77 Å, 6 Lu at 2.93 Å
Ir ×1 at 0.0000 0.0000 0.5000; neighbours 6 Sn at 2.71 Å, 3 Lu at 2.98 Å
Volume 59.3 Å³ per formula unit, formation energy -63 kcal/mol

TbLuIr2
Space group Fm-3m (No. 225), 16 atoms in the conventional cell
Cell: a = 6.738 Å
Tb ×4 at 0.5000 0.5000 0.0000; neighbours 8 Ir at 2.92 Å, 6 Lu at 3.37 Å, 12 Tb at 4.76 Å
Lu ×4 at 0.5000 0.0000 0.0000; neighbours 8 Ir at 2.92 Å, 6 Tb at 3.37 Å
Ir ×8 at 0.7500 0.2500 0.7500; neighbours 4 Lu at 2.92 Å, 4 Tb at 2.92 Å, 6 Ir at 3.37 Å
Volume 76.5 Å³ per formula unit, formation energy -75 kcal/mol